Relaxed crystal structures (calculated, ±0.05 eV/atom)

### Bi4Cl2O5
Space group P1 (No. 1), 132 atoms in the conventional cell
Cell: a = 3.832 Å, b = 15.213 Å, c = 40.401 Å, α = 90.00 °, β = 89.81 °, γ = 89.98 °
Bi: neighbours 4 to 7 O at 2.10–2.83 Å, 1 to 4 Cl at 2.75–3.37 Å
Cl: neighbours 4 to 6 Bi at 2.75–3.37 Å
O: neighbours 3 to 4 Bi at 2.10–2.83 Å
Volume 196.3 Å³ per formula unit, formation energy -1.238 eV/atom

---

### Mg2Si
Space group P2_1 (No. 4), 12 atoms in the conventional cell
Cell: a = 5.137 Å, b = 5.570 Å, c = 8.301 Å, β = 101.70 °
Mg ×2 at 0.4365 0.9001 0.2126
Mg ×2 at 0.0138 0.1981 0.6204
Mg ×2 at 0.1524 0.3868 0.0116
Mg ×2 at 0.4787 0.3809 0.4008
Si ×2 at 0.9794 0.1726 0.2886
Si ×2 at 0.3167 0.9619 0.8804
Volume 58.2 Å³ per formula unit, formation energy -0.017 eV/atom

---

### YRuSi
Space group Pnma (No. 62), 12 atoms in the conventional cell
Cell: a = 6.945 Å, b = 4.290 Å, c = 7.107 Å
Y ×4 at 0.0111 0.7500 0.1871
Si ×4 at 0.3042 0.2500 0.1052
Ru ×4 at 0.6541 0.2500 0.0666
Volume 52.9 Å³ per formula unit, formation energy -0.825 eV/atom

---

### CrZrO3
Space group Pnma (No. 62), 20 atoms in the conventional cell
Cell: a = 5.311 Å, b = 9.087 Å, c = 4.869 Å
Zr ×4 at 0.4519 0.2500 0.0463
Cr ×4 at 0.0000 0.0000 0.0000
O ×4 at 0.8790 0.7500 0.1821
O ×8 at 0.7186 0.1000 0.2102
Volume 58.7 Å³ per formula unit, formation energy -2.905 eV/atom

---

### Li4V3P8O29
Space group P1 (No. 1), 88 atoms in the conventional cell
Cell: a = 9.507 Å, b = 9.564 Å, c = 14.008 Å, α = 87.73 °, β = 87.50 °, γ = 60.44 °
Li: neighbours 3 to 5 O at 1.82–2.21 Å
V: neighbours 6 O at 1.74–2.07 Å
P: neighbours 4 O at 1.45–1.63 Å
O: neighbours 1 to 2 P at 1.45–1.63 Å, 0 to 2 Li at 1.82–2.21 Å, 0 to 1 V at 1.74–2.07 Å
Volume 553.3 Å³ per formula unit, formation energy -2.412 eV/atom

---

### CaPbI4
Space group C2/m (No. 12), 12 atoms in the conventional cell
Cell: a = 15.853 Å, b = 4.489 Å, c = 7.860 Å, β = 119.40 °
Ca ×2 at 0.5000 0.0000 0.5000
Pb ×2 at 0.0000 0.0000 0.0000
I ×4 at 0.8681 0.5000 0.6919
I ×4 at 0.8711 0.0000 0.2126
Volume 243.7 Å³ per formula unit, formation energy -1.226 eV/atom